Relaxed crystal structures (computed, ±0.05 eV/atom)

LiCa3Si2N5
Space group C2/c (No. 15), 88 atoms in the conventional cell
Cell: a = 5.121 Å, b = 20.389 Å, c = 10.332 Å, β = 91.30 °
Li ×4; neighbours 4 N at 2.00–2.53 Å
Li ×4; neighbours 2 N at 2.07 Å
Ca ×8; neighbours 6 N at 2.36–2.66 Å
Ca ×8; neighbours 6 N at 2.34–2.78 Å
Ca ×8; neighbours 6 N at 2.38–2.83 Å
Si ×8; neighbours 4 N at 1.74–1.80 Å
Si ×8; neighbours 4 N at 1.71–1.81 Å, 1 Si at 2.47 Å
N ×8; neighbours 2 Si at 1.79–1.81 Å, 4 Ca at 2.48–2.78 Å
N ×8; neighbours 2 Si at 1.71–1.80 Å, 1 Li at 2.00 Å, 2 Ca at 2.38–2.51 Å
N ×8; neighbours 1 Si at 1.74 Å, 5 Ca at 2.51–2.83 Å
N ×8; neighbours 1 Si at 1.75 Å, 5 Ca at 2.34–2.61 Å
N ×8; neighbours 2 Si at 1.73–1.78 Å, 2 Li at 2.07–2.53 Å, 2 Ca at 2.36–2.63 Å
Volume 134.8 Å³ per formula unit, formation energy -1.269 eV/atom

Li2CaSi2N4
Space group Pa-3 (No. 205), 108 atoms in the conventional cell
Cell: a = 10.532 Å
Li ×24; neighbours 5 N at 2.10–2.43 Å
Ca ×8; neighbours 6 N at 2.48–2.50 Å
Ca ×4; neighbours 6 N at 2.57 Å
Si ×24; neighbours 4 N at 1.71–1.77 Å
N ×24; neighbours 2 Si at 1.73–1.77 Å, 2 Li at 2.10–2.20 Å, 2 Ca at 2.48–2.57 Å
N ×24; neighbours 2 Si at 1.71 Å, 3 Li at 2.25–2.43 Å, 1 Ca at 2.50 Å
Volume 97.3 Å³ per formula unit, formation energy -1.231 eV/atom

Na2LiCaVP2O9
Space group Pna2_1 (No. 33), 64 atoms in the conventional cell
Cell: a = 10.430 Å, b = 10.381 Å, c = 6.803 Å
Na ×4; neighbours 7 O at 2.26–3.01 Å
Na ×4; neighbours 8 O at 2.24–3.04 Å
Li ×4; neighbours 5 O at 1.98–2.06 Å
Ca ×4; neighbours 8 O at 2.28–3.02 Å
V ×4; neighbours 6 O at 1.73–2.40 Å
P ×4; neighbours 4 O at 1.52–1.56 Å
P ×4; neighbours 4 O at 1.52–1.55 Å
O ×4; neighbours 1 P at 1.56 Å, 1 Li at 1.99 Å, 1 V at 2.17 Å, 2 Na at 2.76–3.04 Å, 1 Ca at 3.00 Å
O ×4; neighbours 1 P at 1.55 Å, 1 Li at 2.06 Å, 1 V at 2.18 Å, 1 Na at 2.64 Å, 1 Ca at 3.02 Å
O ×4; neighbours 1 P at 1.56 Å, 2 Li at 1.98–2.03 Å, 1 V at 2.40 Å, 2 Na at 2.68–2.76 Å
O ×4; neighbours 1 V at 1.73 Å, 2 Na at 2.24–2.32 Å, 1 Ca at 2.28 Å
O ×4; neighbours 1 P at 1.52 Å, 1 Na at 2.30 Å, 2 Ca at 2.33–2.50 Å
O ×4; neighbours 1 P at 1.52 Å, 1 Na at 2.26 Å, 2 Ca at 2.33–2.59 Å
O ×4; neighbours 1 P at 1.54 Å, 1 V at 2.00 Å, 2 Na at 2.26 Å
O ×4; neighbours 1 P at 1.55 Å, 1 Li at 2.03 Å, 1 V at 2.04 Å, 2 Na at 2.96–3.01 Å
O ×4; neighbours 1 P at 1.52 Å, 2 Na at 2.32–2.39 Å, 1 Ca at 2.55 Å
Volume 184.1 Å³ per formula unit, formation energy -2.684 eV/atom

Li7Ca8Nb12O40
Space group P1 (No. 1), 67 atoms in the conventional cell
Cell: a = 5.502 Å, b = 5.502 Å, c = 26.197 Å, α = 90.02 °, β = 90.24 °, γ = 90.00 °
Li: neighbours 4 to 5 O at 1.95–2.28 Å
Ca: neighbours 8 to 11 O at 2.37–3.14 Å
Nb: neighbours 6 O at 1.80–2.26 Å
O: neighbours 1 to 2 Nb at 1.80–2.26 Å, 0 to 4 Li at 1.95–2.28 Å, 0 to 4 Ca at 2.37–3.14 Å
Volume 793.0 Å³ per formula unit, formation energy -2.997 eV/atom